Relaxed crystal structure (computed, from a machine-learned potential, ±3 kJ/mol per atom)

LiMn3P6O20
Space group P2_1 (No. 4), 60 atoms in the conventional cell
Cell: a = 8.135 Å, b = 11.859 Å, c = 8.391 Å, β = 105.90 °
Li ×2 at 0.4963 0.0129 0.1617
Mn ×2 at 0.1502 0.4723 0.6549
Mn ×2 at 0.6998 0.7586 0.7592
Mn ×2 at 0.7974 0.2516 0.7346
P ×2 at 0.0994 0.8091 0.8874
P ×2 at 0.3675 0.1725 0.6006
P ×2 at 0.2533 0.2857 0.8547
P ×2 at 0.2957 0.7248 0.6571
P ×2 at 0.1196 0.4862 0.2440
P ×2 at 0.7595 0.5172 0.6535
O ×2 at 0.1958 0.8066 0.7501
O ×2 at 0.2717 0.1801 0.7398
O ×2 at 0.0494 0.9368 0.8886
O ×2 at 0.3220 0.0474 0.5389
O ×2 at 0.3560 0.3820 0.8107
O ×2 at 0.3131 0.6106 0.7384
O ×2 at 0.7222 0.7530 0.5388
O ×2 at 0.0610 0.2393 0.1589
O ×2 at 0.4653 0.7835 0.6726
O ×2 at 0.3293 0.2403 0.0285
O ×2 at 0.9329 0.8172 0.1940
O ×2 at 0.8186 0.2241 0.5187
O ×2 at 0.2253 0.7811 0.0477
O ×2 at 0.5529 0.1829 0.6684
O ×2 at 0.1238 0.6051 0.1858
O ×2 at 0.7016 0.3991 0.6743
O ×2 at 0.0552 0.0395 0.3045
O ×2 at 0.9060 0.9686 0.5896
O ×2 at 0.2689 0.4150 0.2167
O ×2 at 0.6671 0.5968 0.7473
Volume 389.3 Å³ per formula unit, formation energy -6822 kJ/mol

Relaxed crystal structures (±0.03 eV/atom)

### Li3MnP2O8
Space group P-1 (No. 2), 28 atoms in the conventional cell
Cell: a = 4.640 Å, b = 5.899 Å, c = 9.945 Å, α = 88.44 °, β = 88.36 °, γ = 89.77 °
Li ×1 at 0.0000 0.0000 0.0000; neighbours 6 O at 2.06–2.25 Å
Li ×1 at 0.0000 0.5000 0.0000; neighbours 6 O at 2.04–2.22 Å
Li ×2 at 0.5243 0.7337 0.2169; neighbours 6 O at 2.00–2.39 Å
Li ×1 at 0.5000 0.0000 0.5000; neighbours 6 O at 2.04–2.11 Å
Li ×1 at 0.5000 0.5000 0.5000; neighbours 6 O at 2.05–2.14 Å
Mn ×2 at 0.0181 0.2441 0.2818; neighbours 6 O at 1.91–2.26 Å
P ×2 at 0.5890 0.2395 0.1018; neighbours 4 O at 1.51–1.57 Å
P ×2 at 0.0715 0.7548 0.4088; neighbours 4 O at 1.50–1.58 Å
O ×2 at 0.3061 0.7330 0.0431; neighbours 1 P at 1.51 Å, 3 Li at 2.03–2.16 Å
O ×2 at 0.2560 0.2472 0.1156; neighbours 1 P at 1.55 Å, 1 Mn at 1.96 Å, 2 Li at 2.22–2.25 Å
O ×2 at 0.7487 0.7543 0.4145; neighbours 1 P at 1.50 Å, 3 Li at 2.04–2.26 Å
O ×2 at 0.7973 0.2508 0.4463; neighbours 1 P at 1.58 Å, 1 Mn at 1.91 Å, 2 Li at 2.08 Å
O ×2 at 0.7219 0.0242 0.1641; neighbours 1 P at 1.53 Å, 2 Li at 2.00–2.06 Å, 1 Mn at 2.26 Å
O ×2 at 0.7314 0.4322 0.1827; neighbours 1 P at 1.57 Å, 1 Mn at 1.99 Å, 2 Li at 2.05–2.20 Å
O ×2 at 0.2136 0.5550 0.3380; neighbours 1 P at 1.53 Å, 2 Li at 2.12–2.14 Å, 1 Mn at 2.14 Å
O ×2 at 0.2069 0.9739 0.3428; neighbours 1 P at 1.56 Å, 1 Mn at 1.91 Å, 2 Li at 2.11–2.39 Å
Volume 136.0 Å³ per formula unit, formation energy -2.539 eV/atom

### LiMnP3O9
Space group P-1 (No. 2), 28 atoms in the conventional cell
Cell: a = 6.544 Å, b = 6.777 Å, c = 7.257 Å, α = 77.49 °, β = 87.29 °, γ = 89.63 °
Li ×2 at 0.1458 0.5784 0.1665; neighbours 6 O at 1.91–2.44 Å
Mn ×2 at 0.1600 0.0854 0.1437; neighbours 6 O at 2.03–2.27 Å
P ×2 at 0.1389 0.2323 0.5486; neighbours 4 O at 1.49–1.59 Å
P ×2 at 0.3326 0.8881 0.7751; neighbours 4 O at 1.47–1.59 Å
P ×2 at 0.3536 0.4462 0.7943; neighbours 4 O at 1.46–1.61 Å
O ×2 at 0.0469 0.7892 0.3214; neighbours 1 P at 1.49 Å, 1 Li at 2.08 Å, 1 Mn at 2.25 Å
O ×2 at 0.1140 0.2912 0.3409; neighbours 1 P at 1.49 Å, 1 Li at 2.08 Å, 1 Mn at 2.21 Å
O ×2 at 0.1655 0.8916 0.9254; neighbours 1 P at 1.51 Å, 2 Mn at 2.21–2.27 Å, 1 Li at 2.44 Å
O ×2 at 0.1810 0.3794 0.9378; neighbours 1 P at 1.50 Å, 1 Mn at 2.22 Å, 2 Li at 2.30–2.36 Å
O ×2 at 0.2574 0.0228 0.5820; neighbours 2 P at 1.59 Å
O ×2 at 0.3000 0.3807 0.6022; neighbours 2 P at 1.58–1.61 Å
O ×2 at 0.3346 0.6822 0.7124; neighbours 2 P at 1.56–1.59 Å
O ×2 at 0.4359 0.6087 0.1579; neighbours 1 P at 1.46 Å, 1 Li at 1.91 Å
O ×2 at 0.4626 0.0453 0.1901; neighbours 1 P at 1.47 Å, 1 Mn at 2.03 Å
Volume 156.9 Å³ per formula unit, formation energy -2.504 eV/atom